Crystal structure (computed, ±5 kJ/mol per atom)

### Hf5CoAs3
Space group Pnma (No. 62), 36 atoms in the conventional cell
Cell: a = 17.289 Å, b = 3.664 Å, c = 10.326 Å
Hf ×4 at 0.3683 0.2500 0.1844
Hf ×4 at 0.4778 0.2500 0.8792
Hf ×4 at 0.0781 0.2500 0.9418
Hf ×4 at 0.1677 0.2500 0.2429
Hf ×4 at 0.2741 0.2500 0.5166
Co ×4 at 0.4090 0.2500 0.6320
As ×4 at 0.1180 0.2500 0.4920
As ×4 at 0.2197 0.2500 0.8140
As ×4 at 0.0076 0.2500 0.1880
Volume 163.5 Å³ per formula unit, formation energy -880 kJ/mol